# Relaxed crystal structures (computed, ±3 kJ/mol per atom)

### LiMnSO4F
Space group P-1 (No. 2), 16 atoms in the conventional cell
Cell: a = 5.161 Å, b = 5.577 Å, c = 7.375 Å, α = 106.40 °, β = 108.70 °, γ = 97.84 °
Li ×2 at 0.2739 0.6399 0.8067; neighbours 1 F at 1.82 Å, 3 O at 1.98–2.04 Å
Mn ×1 at 0.0000 0.0000 0.0000; neighbours 2 F at 2.06 Å, 4 O at 2.17–2.21 Å
Mn ×1 at 0.0000 0.0000 0.5000; neighbours 2 F at 2.06 Å, 4 O at 2.13–2.25 Å
S ×2 at 0.3236 0.6370 0.2497; neighbours 4 O at 1.46–1.48 Å
O ×2 at 0.5929 0.7622 0.4210; neighbours 1 S at 1.46 Å, 1 Mn at 2.13 Å
O ×2 at 0.0876 0.6420 0.3218; neighbours 1 S at 1.48 Å, 1 Li at 2.02 Å, 1 Mn at 2.25 Å
O ×2 at 0.3291 0.3676 0.1513; neighbours 1 S at 1.48 Å, 1 Li at 1.98 Å, 1 Mn at 2.21 Å
O ×2 at 0.2833 0.7666 0.0970; neighbours 1 S at 1.48 Å, 1 Li at 2.04 Å, 1 Mn at 2.17 Å
F ×2 at 0.1333 0.9074 0.7603; neighbours 1 Li at 1.82 Å, 2 Mn at 2.06 Å
Volume 93.4 Å³ per formula unit, formation energy -1705 kJ/mol

---

### FeC3NCl3O2
Space group P2_1 (No. 4), 40 atoms in the conventional cell
Cell: a = 7.895 Å, b = 5.963 Å, c = 16.030 Å, β = 90.20 °
Fe ×2 at 0.2629 0.5164 0.2673; neighbours 2 O at 2.00–2.03 Å, 1 C at 2.10 Å, 2 Cl at 2.43 Å
Fe ×2 at 0.2374 0.9836 0.7675; neighbours 2 O at 2.00–2.03 Å, 1 C at 2.10 Å, 2 Cl at 2.43 Å
C ×2 at 0.2055 0.7134 0.3721; neighbours 1 N at 1.17 Å, 1 Fe at 2.10 Å
C ×2 at 0.2959 0.7868 0.8723; neighbours 1 N at 1.17 Å, 1 Fe at 2.10 Å
C ×2 at 0.2210 0.1944 0.5154; neighbours 1 C at 1.20 Å, 1 Cl at 1.62 Å
C ×2 at 0.2785 0.3057 0.0155; neighbours 1 C at 1.20 Å, 1 Cl at 1.62 Å
C ×2 at 0.7128 0.9697 0.0281; neighbours 1 C at 1.20 Å, 1 N at 1.31 Å
C ×2 at 0.7869 0.5304 0.5283; neighbours 1 C at 1.20 Å, 1 N at 1.31 Å
N ×2 at 0.2091 0.8580 0.4214; neighbours 2 C at 1.17–1.31 Å
N ×2 at 0.2921 0.6421 0.9215; neighbours 2 C at 1.17–1.31 Å
Cl ×2 at 0.0331 0.5846 0.1691; neighbours 2 Fe at 2.43 Å
Cl ×2 at 0.4658 0.9153 0.6692; neighbours 2 Fe at 2.43 Å
Cl ×2 at 0.2279 0.4153 0.5746; neighbours 1 C at 1.62 Å
Cl ×2 at 0.2706 0.0847 0.0745; neighbours 1 C at 1.62 Å
Cl ×2 at 0.0204 0.0994 0.2578; neighbours 2 O at 1.58 Å
Cl ×2 at 0.4798 0.4006 0.7580; neighbours 2 O at 1.58 Å
O ×2 at 0.1996 0.1941 0.2833; neighbours 1 Cl at 1.58 Å, 1 Fe at 2.00 Å
O ×2 at 0.3009 0.3059 0.7835; neighbours 1 Cl at 1.58 Å, 1 Fe at 2.00 Å
O ×2 at 0.3773 0.7573 0.1981; neighbours 1 Cl at 1.58 Å, 1 Fe at 2.03 Å
O ×2 at 0.1220 0.7426 0.6982; neighbours 1 Cl at 1.58 Å, 1 Fe at 2.03 Å
Volume 188.7 Å³ per formula unit, formation energy 189 kJ/mol

---

### Li9Co5Mn2O16
Space group P1 (No. 1), 32 atoms in the conventional cell
Cell: a = 2.846 Å, b = 4.886 Å, c = 18.760 Å, α = 93.98 °, β = 90.75 °, γ = 90.85 °
Li ×1 at 0.9763 0.3648 0.1371; neighbours 6 O at 2.01–2.24 Å
Li ×1 at 0.4923 0.6390 0.3744; neighbours 6 O at 1.94–2.16 Å
Li ×1 at 0.0104 0.8758 0.6222; neighbours 6 O at 2.06–2.13 Å
Li ×1 at 0.5257 0.1102 0.8693; neighbours 6 O at 2.07–2.11 Å
Li ×1 at 0.4751 0.8756 0.1340; neighbours 6 O at 1.93–2.17 Å
Li ×1 at 0.9903 0.1459 0.3720; neighbours 6 O at 2.06–2.16 Å
Li ×1 at 0.5105 0.3754 0.6221; neighbours 6 O at 2.06–2.13 Å
Li ×1 at 0.0259 0.6111 0.8694; neighbours 6 O at 2.07–2.11 Å
Li ×1 at 0.4826 0.2550 0.2533; neighbours 6 O at 1.96–2.07 Å
Mn ×1 at 0.9974 0.9924 0.0001; neighbours 6 O at 1.91–2.15 Å, 2 Mn at 2.81 Å
Mn ×1 at 0.4977 0.4922 0.0001; neighbours 6 O at 1.90–2.14 Å, 2 Mn at 2.81 Å
Co ×1 at 0.9991 0.5093 0.4999; neighbours 6 O at 1.91–1.93 Å
Co ×1 at 0.5187 0.7431 0.7466; neighbours 6 O at 1.92 Å
Co ×1 at 0.9825 0.7559 0.2534; neighbours 6 O at 1.79–1.93 Å
Co ×1 at 0.4992 0.0094 0.5001; neighbours 6 O at 1.91–1.93 Å
Co ×1 at 0.0186 0.2431 0.7466; neighbours 6 O at 1.92 Å
O ×1 at 0.4531 0.1921 0.0601; neighbours 3 Mn at 1.91–2.13 Å, 3 Li at 2.13–2.18 Å
O ×1 at 0.9836 0.4779 0.3105; neighbours 1 Co at 1.79 Å, 5 Li at 1.99–2.07 Å
O ×1 at 0.5061 0.6894 0.5542; neighbours 3 Co at 1.92 Å, 3 Li at 2.06–2.09 Å
O ×1 at 0.0256 0.9236 0.8007; neighbours 3 Co at 1.92 Å, 3 Li at 2.07–2.11 Å
O ×1 at 0.9573 0.6894 0.0586; neighbours 3 Mn at 1.90–2.11 Å, 3 Li at 2.15–2.24 Å
O ×1 at 0.4903 0.9282 0.3084; neighbours 2 Co at 1.91 Å, 4 Li at 1.94–2.12 Å
O ×1 at 0.0061 0.1904 0.5544; neighbours 3 Co at 1.92 Å, 3 Li at 2.06–2.09 Å
O ×1 at 0.5256 0.4235 0.8007; neighbours 3 Co at 1.92 Å, 3 Li at 2.07–2.11 Å
O ×1 at 0.4748 0.5834 0.1979; neighbours 2 Co at 1.92 Å, 4 Li at 1.93–2.10 Å
O ×1 at 0.9924 0.8301 0.4473; neighbours 3 Co at 1.91 Å, 3 Li at 2.12–2.16 Å
O ×1 at 0.5118 0.0627 0.6930; neighbours 3 Co at 1.92 Å, 3 Li at 2.09–2.13 Å
O ×1 at 0.0411 0.2926 0.9393; neighbours 3 Mn at 1.92–2.14 Å, 3 Li at 2.08–2.10 Å
O ×1 at 0.9817 0.0352 0.1958; neighbours 1 Co at 1.80 Å, 5 Li at 1.96–2.06 Å
O ×1 at 0.4922 0.3281 0.4465; neighbours 3 Co at 1.91 Å, 3 Li at 2.10–2.16 Å
O ×1 at 0.0118 0.5628 0.6930; neighbours 3 Co at 1.92 Å, 3 Li at 2.09–2.13 Å
O ×1 at 0.5442 0.7923 0.9389; neighbours 3 Mn at 1.92–2.15 Å, 3 Li at 2.07–2.10 Å
Volume 260.1 Å³ per formula unit, formation energy -5647 kJ/mol